Crystal structures (calculated, ±0.03 eV/atom)

Rb3YCl6
Space group Fm-3m (No. 225), 40 atoms in the conventional cell
Cell: a = 11.241 Å
Rb ×8 at 0.2500 0.7500 0.2500; neighbours 12 Cl at 3.98 Å
Rb ×4 at 0.5000 0.5000 0.5000; neighbours 6 Cl at 3.02 Å
Y ×4 at 0.5000 0.0000 0.5000; neighbours 6 Cl at 2.60 Å
Cl ×24 at 0.2314 0.5000 0.5000; neighbours 1 Y at 2.60 Å, 5 Rb at 3.02–3.98 Å
Volume 355.1 Å³ per formula unit, formation energy -2.405 eV/atom

---

Rb2Li2GeO4
Space group P-1 (No. 2), 18 atoms in the conventional cell
Cell: a = 5.570 Å, b = 5.696 Å, c = 8.742 Å, α = 83.55 °, β = 74.07 °, γ = 85.19 °
Rb ×2 at 0.4710 0.8493 0.7310; neighbours 9 O at 2.88–3.55 Å
Rb ×2 at 0.7859 0.7235 0.0223; neighbours 8 O at 2.77–3.65 Å
Li ×2 at 0.0720 0.8169 0.5615; neighbours 4 O at 1.85–2.17 Å
Li ×2 at 0.3058 0.4103 0.5796; neighbours 4 O at 1.91–2.00 Å
Ge ×2 at 0.1443 0.6854 0.2755; neighbours 4 O at 1.73–1.79 Å
O ×2 at 0.0119 0.5719 0.7231; neighbours 1 Ge at 1.76 Å, 2 Li at 1.85–2.00 Å, 4 Rb at 2.77–3.27 Å
O ×2 at 0.9002 0.8672 0.3915; neighbours 1 Ge at 1.79 Å, 3 Li at 1.92–1.98 Å, 3 Rb at 2.88–3.65 Å
O ×2 at 0.2712 0.7989 0.0802; neighbours 1 Ge at 1.73 Å, 6 Rb at 2.78–3.37 Å
O ×2 at 0.3678 0.6404 0.3882; neighbours 1 Ge at 1.77 Å, 3 Li at 1.91–2.17 Å, 4 Rb at 3.06–3.55 Å
Volume 132.3 Å³ per formula unit, formation energy -2.104 eV/atom